Relaxed crystal structures (computed, machine-learned potential, ±0.03 eV per atom)

K2ZnBr4
Space group P2_1/m (No. 11), 14 atoms in the conventional cell
Cell: a = 7.215 Å, b = 7.332 Å, c = 8.948 Å, β = 108.60 °
K ×2 at 0.7706 0.2500 0.5705
K ×2 at 0.7151 0.2500 0.0511
Zn ×2 at 0.2802 0.2500 0.2035
Br ×2 at 0.0992 0.2500 0.9267
Br ×2 at 0.0816 0.2500 0.3730
Br ×4 at 0.5030 0.9957 0.2633
Volume 224.3 Å³ per formula unit, formation energy -11.52 eV per formula unit

LaBr3
Space group P6_3/m (No. 176), 8 atoms in the conventional cell
Cell: a = 7.900 Å, c = 4.497 Å
La ×2 at 0.6667 0.3333 0.7500
Br ×6 at 0.6160 0.7017 0.7500
Volume 121.5 Å³ per formula unit, formation energy -9.17 eV per formula unit

La3Br
Space group Pm-3m (No. 221), 4 atoms in the conventional cell
Cell: a = 4.958 Å
La ×3 at 0.5000 0.0000 0.0000
Br ×1 at 0.5000 0.5000 0.5000
Volume 121.8 Å³ per formula unit, formation energy -0.92 eV per formula unit

LaBr
Space group R-3m (No. 166), 12 atoms in the conventional cell
Cell: a = 4.053 Å, c = 29.968 Å
La ×6 at 0.3333 0.6667 0.5503
Br ×6 at 0.0000 0.0000 0.6156
Volume 71.1 Å³ per formula unit, formation energy -2.76 eV per formula unit

La2Br5
Space group P2_1/m (No. 11), 14 atoms in the conventional cell
Cell: a = 7.741 Å, b = 4.243 Å, c = 13.401 Å, β = 91.30 °
La ×2 at 0.9325 0.7500 0.1632
La ×2 at 0.4267 0.7500 0.6594
Br ×2 at 0.3236 0.7500 0.2680
Br ×2 at 0.8462 0.7500 0.9330
Br ×2 at 0.3062 0.2500 0.5102
Br ×2 at 0.9586 0.2500 0.3252
Br ×2 at 0.6544 0.2500 0.1209
Volume 220.0 Å³ per formula unit, formation energy -15.15 eV per formula unit

LaMoBrO4
Space group Pc (No. 7), 28 atoms in the conventional cell
Cell: a = 9.794 Å, b = 5.811 Å, c = 8.035 Å, β = 90.06 °
La ×2 at 0.7900 0.0468 0.3760
La ×2 at 0.2206 0.4522 0.6250
Mo ×2 at 0.6446 0.5063 0.6610
Mo ×2 at 0.3661 0.0022 0.4113
Br ×2 at 0.0350 0.9991 0.6240
Br ×2 at 0.9755 0.5002 0.3739
O ×2 at 0.4702 0.5095 0.6191
O ×2 at 0.6552 0.4352 0.3763
O ×2 at 0.7294 0.2307 0.6485
O ×2 at 0.7342 0.2387 0.0968
O ×2 at 0.5405 0.9830 0.3722
O ×2 at 0.3550 0.0628 0.6263
O ×2 at 0.2811 0.2617 0.3458
O ×2 at 0.2770 0.2691 0.8982
Volume 114.3 Å³ per formula unit, formation energy -18.40 eV per formula unit

La6N3S4Br
Space group Pnma (No. 62), 56 atoms in the conventional cell
Cell: a = 11.564 Å, b = 4.097 Å, c = 27.688 Å
La ×4 at 0.6002 0.2500 0.5364
La ×4 at 0.7493 0.7500 0.1717
La ×4 at 0.2525 0.2500 0.5637
La ×4 at 0.8740 0.7500 0.7841
La ×4 at 0.9409 0.7500 0.5778
La ×4 at 0.9400 0.7500 0.3076
S ×4 at 0.3124 0.2500 0.1367
S ×4 at 0.2964 0.2500 0.3974
S ×4 at 0.1335 0.7500 0.7641
S ×4 at 0.3567 0.2500 0.0043
Br ×4 at 0.9605 0.2500 0.8627
N ×4 at 0.0992 0.7500 0.0138
N ×4 at 0.1157 0.7500 0.2616
N ×4 at 0.9353 0.2500 0.6258
Volume 327.9 Å³ per formula unit, formation energy -29.83 eV per formula unit

LaBrO
Space group P4/nmm (No. 129), 6 atoms in the conventional cell, origin choice 2
Cell: a = 4.137 Å, c = 7.321 Å
La ×2 at 0.2500 0.2500 0.8369
Br ×2 at 0.7500 0.7500 0.6347
O ×2 at 0.2500 0.7500 0.0000
Volume 62.6 Å³ per formula unit, formation energy -9.93 eV per formula unit